# Relaxed crystal structures (calculated, ±3 kJ/mol per atom)

### MgFe12O12F12
Space group Pm (No. 6), 37 atoms in the conventional cell
Cell: a = 9.542 Å, b = 3.081 Å, c = 14.167 Å, β = 93.06 °
Mg ×1 at 0.7483 0.5000 0.6621; neighbours 6 F at 1.90–2.02 Å
Fe ×1 at 0.9844 0.0000 0.0064; neighbours 5 O at 1.97–2.04 Å, 1 F at 2.24 Å
Fe ×1 at 0.0120 0.0000 0.3244; neighbours 3 F at 1.99–2.10 Å, 3 O at 2.06 Å
Fe ×1 at 0.0315 0.0000 0.6532; neighbours 6 F at 1.99–2.16 Å
Fe ×1 at 0.7672 0.5000 0.1598; neighbours 3 O at 1.90–1.93 Å, 3 F at 2.03–2.20 Å
Fe ×1 at 0.7932 0.5000 0.3943; neighbours 4 O at 1.82–1.96 Å
Fe ×1 at 0.7117 0.5000 0.8896; neighbours 3 O at 1.80–1.83 Å, 1 F at 2.10 Å
Fe ×1 at 0.4989 0.0000 0.3354; neighbours 3 O at 1.91 Å, 3 F at 2.07–2.09 Å
Fe ×1 at 0.4657 0.0000 0.0082; neighbours 4 O at 1.88–1.98 Å, 2 F at 2.13 Å
Fe ×1 at 0.4504 0.0000 0.6763; neighbours 3 O at 1.83–1.87 Å, 3 F at 2.10–2.38 Å
Fe ×1 at 0.2441 0.5000 0.1458; neighbours 3 O at 1.86–1.90 Å, 3 F at 2.13–2.15 Å
Fe ×1 at 0.2904 0.5000 0.4878; neighbours 3 O at 1.89–1.94 Å, 3 F at 2.00–2.16 Å
Fe ×1 at 0.2598 0.5000 0.8419; neighbours 3 O at 1.85–1.96 Å, 3 F at 2.06–2.07 Å
O ×1 at 0.8855 0.5000 0.2742; neighbours 4 Fe at 1.93–2.06 Å
O ×1 at 0.8927 0.5000 0.9320; neighbours 3 Fe at 1.80–2.04 Å
O ×1 at 0.8386 0.0000 0.1008; neighbours 3 Fe at 1.90–1.98 Å
O ×1 at 0.8788 0.0000 0.4352; neighbours 3 Fe at 1.82–2.07 Å
O ×1 at 0.6252 0.0000 0.9241; neighbours 3 Fe at 1.83–1.98 Å
O ×1 at 0.5997 0.5000 0.3850; neighbours 3 Fe at 1.84–1.93 Å
O ×1 at 0.3842 0.5000 0.9464; neighbours 3 Fe at 1.85–1.92 Å
O ×1 at 0.3957 0.5000 0.6090; neighbours 3 Fe at 1.87–1.94 Å
O ×1 at 0.3420 0.0000 0.1072; neighbours 3 Fe at 1.88–1.90 Å
O ×1 at 0.3670 0.0000 0.4326; neighbours 3 Fe at 1.89–1.91 Å
O ×1 at 0.3407 0.0000 0.7786; neighbours 3 Fe at 1.83–1.96 Å
O ×1 at 0.0873 0.5000 0.0620; neighbours 3 Fe at 1.86–1.97 Å
F ×1 at 0.9145 0.5000 0.5938; neighbours 1 Mg at 1.90 Å, 2 Fe at 2.06 Å
F ×1 at 0.8433 0.0000 0.7317; neighbours 2 Mg at 2.02 Å, 1 Fe at 2.16 Å
F ×1 at 0.6446 0.0000 0.2301; neighbours 3 Fe at 2.09–2.20 Å
F ×1 at 0.6413 0.0000 0.6093; neighbours 2 Mg at 1.97 Å, 1 Fe at 2.10 Å
F ×1 at 0.5854 0.5000 0.0785; neighbours 3 Fe at 2.03–2.13 Å
F ×1 at 0.6054 0.5000 0.7556; neighbours 1 Mg at 1.95 Å, 3 Fe at 2.10–2.38 Å
F ×1 at 0.3915 0.5000 0.2660; neighbours 3 Fe at 2.07–2.15 Å
F ×1 at 0.1551 0.0000 0.2276; neighbours 3 Fe at 1.99–2.13 Å
F ×1 at 0.1415 0.0000 0.8945; neighbours 3 Fe at 2.07–2.24 Å
F ×1 at 0.1690 0.0000 0.5527; neighbours 3 Fe at 1.99–2.16 Å
F ×1 at 0.1273 0.5000 0.3931; neighbours 3 Fe at 2.00–2.10 Å
F ×1 at 0.1076 0.5000 0.7336; neighbours 3 Fe at 2.03–2.06 Å
Volume 415.8 Å³ per formula unit, formation energy -7567 kJ/mol

### MgFe6O10F2
Space group Pm (No. 6), 19 atoms in the conventional cell
Cell: a = 6.618 Å, b = 2.856 Å, c = 11.546 Å, β = 104.51 °
Mg ×1 at 0.1842 0.0000 0.8353; neighbours 5 O at 2.02–2.09 Å, 1 F at 2.10 Å
Fe ×1 at 0.0202 0.0000 0.0201; neighbours 4 O at 1.89–2.28 Å, 2 F at 2.00 Å
Fe ×1 at 0.5582 0.5000 0.0515; neighbours 5 O at 1.86–1.92 Å
Fe ×1 at 0.3068 0.0000 0.6310; neighbours 5 O at 1.89–1.99 Å, 1 F at 2.32 Å
Fe ×1 at 0.1723 0.5000 0.3481; neighbours 5 O at 1.87–1.93 Å, 1 F at 2.28 Å
Fe ×1 at 0.7492 0.5000 0.6078; neighbours 3 O at 1.81–1.85 Å, 2 F at 2.05 Å
Fe ×1 at 0.6671 0.0000 0.3304; neighbours 6 O at 1.91–2.11 Å
O ×1 at 0.3589 0.0000 0.0089; neighbours 3 Fe at 1.92–2.28 Å, 1 Mg at 2.05 Å
O ×1 at 0.7387 0.0000 0.0287; neighbours 3 Fe at 1.89–1.92 Å
O ×1 at 0.3103 0.5000 0.7511; neighbours 2 Fe at 1.99 Å, 2 Mg at 2.02 Å
O ×1 at 0.2260 0.5000 0.5203; neighbours 3 Fe at 1.90–1.93 Å
O ×1 at 0.0181 0.5000 0.9059; neighbours 2 Fe at 1.94 Å, 2 Mg at 2.09 Å
O ×1 at 0.5963 0.0000 0.6420; neighbours 3 Fe at 1.85–1.89 Å
O ×1 at 0.3531 0.0000 0.3416; neighbours 3 Fe at 1.88–2.11 Å
O ×1 at 0.7259 0.5000 0.4485; neighbours 3 Fe at 1.81–1.95 Å
O ×1 at 0.6112 0.5000 0.2175; neighbours 3 Fe at 1.86–1.91 Å
O ×1 at 0.9831 0.0000 0.3276; neighbours 3 Fe at 1.87–2.10 Å
F ×1 at 0.9752 0.0000 0.6647; neighbours 3 Fe at 2.05–2.32 Å, 1 Mg at 2.10 Å
F ×1 at 0.1051 0.5000 0.1442; neighbours 3 Fe at 2.00–2.28 Å
Volume 211.3 Å³ per formula unit, formation energy -3210 kJ/mol

### MgFe6O10F2
Space group P1 (No. 1), 19 atoms in the conventional cell
Cell: a = 2.933 Å, b = 6.232 Å, c = 11.554 Å, α = 76.91 °, β = 88.07 °, γ = 89.52 °
Mg ×1 at 0.9553 0.4949 0.5015; neighbours 2 F at 1.96–1.97 Å, 4 O at 2.01–2.11 Å
Fe ×1 at 0.9979 0.9913 0.0197; neighbours 4 O at 1.88–1.93 Å, 2 F at 2.09–2.14 Å
Fe ×1 at 0.5069 0.5054 0.9892; neighbours 6 O at 1.89–2.04 Å
Fe ×1 at 0.9652 0.3917 0.2678; neighbours 4 O at 1.83–1.99 Å
Fe ×1 at 0.4884 0.1064 0.7127; neighbours 4 O at 1.90–1.97 Å, 1 F at 1.93 Å
Fe ×1 at 0.4692 0.8915 0.2911; neighbours 5 O at 1.88–2.03 Å
Fe ×1 at 0.0331 0.6192 0.7042; neighbours 6 O at 1.82–2.29 Å
O ×1 at 0.0055 0.7027 0.9850; neighbours 3 Fe at 1.90–1.93 Å
O ×1 at 0.9661 0.6635 0.3310; neighbours 3 Fe at 1.99–2.03 Å, 1 Mg at 2.01 Å
O ×1 at 0.0048 0.3078 0.9953; neighbours 3 Fe at 1.89–1.93 Å
O ×1 at 0.4784 0.4449 0.1705; neighbours 3 Fe at 1.83–2.04 Å
O ×1 at 0.4861 0.9422 0.1242; neighbours 3 Fe at 1.88 Å
O ×1 at 0.9647 0.0800 0.3135; neighbours 3 Fe at 1.89–1.94 Å
O ×1 at 0.9950 0.9213 0.6957; neighbours 3 Fe at 1.87–1.91 Å
O ×1 at 0.4362 0.6603 0.5779; neighbours 2 Fe at 1.82–2.29 Å, 2 Mg at 2.09–2.11 Å
O ×1 at 0.5402 0.5634 0.8086; neighbours 3 Fe at 1.83–2.03 Å
O ×1 at 0.9857 0.3202 0.6766; neighbours 3 Fe at 1.95–1.97 Å, 1 Mg at 2.07 Å
F ×1 at 0.4687 0.3263 0.4515; neighbours 2 Mg at 1.96–1.97 Å
F ×1 at 0.5025 0.0564 0.8839; neighbours 3 Fe at 1.93–2.14 Å
Volume 205.5 Å³ per formula unit, formation energy -3251 kJ/mol

### MgFe8O14F2
Space group P1 (No. 1), 25 atoms in the conventional cell
Cell: a = 5.466 Å, b = 6.795 Å, c = 7.466 Å, α = 77.75 °, β = 70.97 °, γ = 74.50 °
Mg ×1 at 0.1155 0.9419 0.1549; neighbours 1 F at 1.91 Å, 5 O at 1.94–2.18 Å
Fe ×1 at 0.4551 0.2392 0.7396; neighbours 5 O at 1.86–2.13 Å, 1 F at 2.00 Å
Fe ×1 at 0.0422 0.9859 0.5150; neighbours 5 O at 1.91–2.02 Å, 1 F at 2.11 Å, 1 Fe at 2.63 Å
Fe ×1 at 0.4699 0.2724 0.2467; neighbours 5 O at 1.88–2.05 Å, 1 F at 2.12 Å
Fe ×1 at 0.5427 0.7409 0.7673; neighbours 5 O at 1.67–1.99 Å, 1 F at 2.01 Å
Fe ×1 at 0.0059 0.4947 0.5056; neighbours 6 O at 1.86–2.12 Å
Fe ×1 at 0.9044 0.0567 0.8714; neighbours 6 O at 1.73–2.22 Å, 1 Fe at 2.63 Å
Fe ×1 at 0.5598 0.7416 0.2826; neighbours 6 O at 1.89–2.42 Å
Fe ×1 at 0.9863 0.4985 0.0226; neighbours 5 O at 1.85–2.16 Å, 1 F at 2.04 Å
O ×1 at 0.6011 0.2042 0.9797; neighbours 3 Fe at 1.73–2.13 Å
O ×1 at 0.1146 0.1987 0.9404; neighbours 3 Fe at 1.93–2.12 Å, 1 Mg at 2.10 Å
O ×1 at 0.8564 0.2563 0.6163; neighbours 4 Fe at 1.92–2.14 Å
O ×1 at 0.3424 0.0202 0.2976; neighbours 3 Fe at 1.92–1.95 Å, 1 Mg at 2.10 Å
O ×1 at 0.3287 0.3256 0.5260; neighbours 3 Fe at 1.86–2.05 Å
O ×1 at 0.8457 0.5737 0.7865; neighbours 3 Fe at 1.77–2.12 Å
O ×1 at 0.2122 0.9152 0.7139; neighbours 3 Fe at 1.86–1.99 Å
O ×1 at 0.1352 0.4326 0.2312; neighbours 3 Fe at 1.89–2.03 Å
O ×1 at 0.6734 0.6705 0.5056; neighbours 3 Fe at 1.89–1.96 Å
O ×1 at 0.6896 0.9623 0.7086; neighbours 4 Fe at 1.80–2.22 Å
O ×1 at 0.6577 0.4821 0.1950; neighbours 3 Fe at 1.85–1.89 Å
O ×1 at 0.1599 0.7249 0.4083; neighbours 3 Fe at 1.87–2.10 Å, 1 Mg at 2.18 Å
O ×1 at 0.8773 0.8184 0.0663; neighbours 3 Fe at 1.94–2.16 Å, 1 Mg at 2.05 Å
O ×1 at 0.4240 0.7726 0.9987; neighbours 2 Fe at 1.67–2.42 Å, 1 Mg at 1.94 Å
F ×1 at 0.3355 0.5219 0.8176; neighbours 3 Fe at 2.00–2.04 Å
F ×1 at 0.8071 0.0841 0.3247; neighbours 1 Mg at 1.91 Å, 2 Fe at 2.11 Å
Volume 250.2 Å³ per formula unit, formation energy -3880 kJ/mol